## Relaxed crystal structures (calculated, ±0.03 eV per atom)

### BaAlCr4O7
Space group P6_3mc (No. 186), 26 atoms in the conventional cell
Cell: a = 5.855 Å, c = 10.085 Å
Ba ×2 at 0.3333 0.6667 0.9813; neighbours 12 O at 2.84–3.25 Å
Al ×2 at 0.3333 0.6667 0.3631; neighbours 6 O at 1.91–1.99 Å
Cr ×6 at 0.1530 0.3060 0.6827; neighbours 4 O at 1.94–1.97 Å, 1 Cr at 2.50 Å
Cr ×2 at 0.0000 0.0000 0.9887; neighbours 4 O at 1.85–1.92 Å, 3 Cr at 2.50 Å
O ×6 at 0.1828 0.3657 0.4898; neighbours 2 Cr at 1.85–1.97 Å, 1 Al at 1.99 Å, 2 Ba at 2.93 Å
O ×2 at 0.0000 0.0000 0.2983; neighbours 4 Cr at 1.92–1.94 Å
O ×6 at 0.5079 0.0157 0.7617; neighbours 1 Al at 1.91 Å, 2 Cr at 1.97 Å, 2 Ba at 2.84–3.25 Å
Volume 149.7 Å³ per formula unit, formation energy -28.69 eV per formula unit

---

### MoWTeSe3
Space group P3m1 (No. 156), 12 atoms in the conventional cell
Cell: a = 3.330 Å, c = 35.984 Å
Te ×1 at 0.6667 0.3333 0.3355; neighbours 3 Mo at 2.68 Å
Te ×1 at 0.6667 0.3333 0.2313; neighbours 3 Mo at 2.69 Å
Mo ×1 at 0.6667 0.3333 0.0950; neighbours 6 Se at 2.53 Å
Mo ×1 at 0.0000 0.0000 0.2834; neighbours 6 Te at 2.68 Å, 6 Mo at 3.33 Å
W ×1 at 0.6667 0.3333 0.4727; neighbours 6 Se at 2.54 Å
W ×1 at 0.0000 0.0000 0.6518; neighbours 6 Se at 2.53 Å
Se ×1 at 0.6667 0.3333 0.6977; neighbours 3 W at 2.53 Å
Se ×1 at 0.0000 0.0000 0.0492; neighbours 3 Mo at 2.53 Å
Se ×1 at 0.0000 0.0000 0.4268; neighbours 3 W at 2.54 Å
Se ×1 at 0.0000 0.0000 0.1408; neighbours 3 Mo at 2.53 Å
Se ×1 at 0.0000 0.0000 0.5187; neighbours 3 W at 2.54 Å
Se ×1 at 0.6667 0.3333 0.6058; neighbours 3 W at 2.54 Å
Volume 172.8 Å³ per formula unit, formation energy -3.30 eV per formula unit